Relaxed crystal structures (computed, ±0.05 eV/atom)

### Cu2AlGaSe4
Space group I-4 (No. 82), 16 atoms in the conventional cell
Cell: a = 5.596 Å, c = 10.978 Å
Al ×2 at 0.0000 0.0000 0.0000
Ga ×2 at 0.0000 0.5000 0.7500
Cu ×2 at 0.5000 0.0000 0.7500
Cu ×2 at 0.0000 0.0000 0.5000
Se ×8 at 0.2467 0.2484 0.8759
Volume 171.9 Å³ per formula unit, formation energy -0.749 eV/atom
Same arrangement of atoms: Cu2FeGeS4, ZnCu2SnSe4, Ag2InGaTe4, ZnCu2SnS4

### AgCrZrS4
Space group P2_1/m (No. 11), 14 atoms in the conventional cell
Cell: a = 6.150 Å, b = 3.572 Å, c = 12.503 Å, β = 90.98 °
Zr ×2 at 0.7519 0.7500 0.5018
Cr ×2 at 0.7356 0.7500 0.9930
Ag ×2 at 0.2333 0.2500 0.7675
S ×2 at 0.5785 0.2500 0.8918
S ×2 at 0.9187 0.2500 0.6218
S ×2 at 0.0820 0.7500 0.9031
S ×2 at 0.4216 0.7500 0.6199
Volume 137.3 Å³ per formula unit, formation energy -1.042 eV/atom

### Ba6N3Br2Cl
Space group P-3m1 (No. 164), 12 atoms in the conventional cell
Cell: a = 4.109 Å, c = 23.101 Å
Ba ×2 at 0.3333 0.6667 0.9013
Ba ×2 at 0.0000 0.0000 0.2252
Ba ×2 at 0.6667 0.3333 0.5632
Br ×2 at 0.6667 0.3333 0.3310
N ×2 at 0.6667 0.3333 0.8381
N ×1 at 0.0000 0.0000 0.5000
Cl ×1 at 0.0000 0.0000 0.0000
Volume 337.7 Å³ per formula unit, formation energy -1.480 eV/atom
Same arrangement of atoms: Ca6N3Br2Cl

### Rb2LiCeI6
Space group Fm-3m (No. 225), 40 atoms in the conventional cell
Cell: a = 11.926 Å
Rb ×8 at 0.7500 0.2500 0.7500
Li ×4 at 0.0000 0.5000 0.5000
Ce ×4 at 0.0000 0.5000 0.0000
I ×24 at 0.7578 0.0000 0.0000
Volume 424.1 Å³ per formula unit, formation energy -1.609 eV/atom
Same arrangement of atoms: Rb2AuAsBr6, Rb2KAlBr6, Ca2MgMoO6, ZnLu2SnO6

### MgNi2Sn
Space group Fm-3m (No. 225), 16 atoms in the conventional cell
Cell: a = 6.110 Å
Mg ×4 at 0.5000 0.0000 0.0000
Ni ×8 at 0.2500 0.2500 0.7500
Sn ×4 at 0.5000 0.5000 0.0000
Volume 57.0 Å³ per formula unit, formation energy -0.328 eV/atom
Same arrangement of atoms: MgAu2Zn, ScPd2Zn, LiMgPd2, LiPdHg2

### Li3Mn3P8O29
Space group Cc (No. 9), 172 atoms in the conventional cell
Cell: a = 16.665 Å, b = 9.623 Å, c = 14.190 Å, β = 92.65 °
Li ×4 at 0.4881 0.3265 0.0520
Li ×4 at 0.8506 0.9492 0.9360
Li ×4 at 0.1543 0.9593 0.5653
Mn ×4 at 0.7826 0.7997 0.7486
Mn ×4 at 0.2209 0.1941 0.2414
Mn ×4 at 0.4951 0.9486 0.7505
P ×4 at 0.8372 0.9139 0.1523
P ×4 at 0.6073 0.7151 0.6808
P ×4 at 0.6686 0.9791 0.3497
P ×4 at 0.5425 0.7577 0.1655
P ×4 at 0.4575 0.7570 0.3404
P ×4 at 0.3883 0.7201 0.8296
P ×4 at 0.3317 0.0225 0.6408
P ×4 at 0.1733 0.9178 0.3486
O ×4 at 0.3987 0.3660 0.2349
O ×4 at 0.3843 0.3734 0.4106
O ×4 at 0.8210 0.9325 0.6666
O ×4 at 0.7602 0.8292 0.1627
O ×4 at 0.7438 0.9343 0.8338
O ×4 at 0.6873 0.7936 0.6763
O ×4 at 0.1550 0.1062 0.9472
O ×4 at 0.6037 0.6512 0.7830
O ×4 at 0.6242 0.6953 0.1544
O ×4 at 0.6685 0.8332 0.3099
O ×4 at 0.6719 0.9398 0.4576
O ×4 at 0.5935 0.9419 0.8209
O ×4 at 0.5350 0.8138 0.6699
O ×4 at 0.5044 0.6927 0.2534
O ×4 at 0.5006 0.7186 0.4289
O ×4 at 0.4987 0.6974 0.0733
O ×4 at 0.5346 0.9128 0.1665
O ×4 at 0.4607 0.8185 0.8350
O ×4 at 0.8765 0.1127 0.5619
O ×4 at 0.3749 0.6851 0.3319
O ×4 at 0.4493 0.9126 0.3211
O ×4 at 0.4008 0.9298 0.6729
O ×4 at 0.3400 0.8277 0.1735
O ×4 at 0.3120 0.8121 0.8137
O ×4 at 0.3317 0.0541 0.5319
O ×4 at 0.2523 0.8504 0.3195
O ×4 at 0.2517 0.9516 0.6597
O ×4 at 0.1728 0.9284 0.8206
O ×4 at 0.5941 0.3929 0.1068
Volume 568.3 Å³ per formula unit, formation energy -2.125 eV/atom

### Ca2SiO4F
Space group P2_1/c (No. 14), 32 atoms in the conventional cell
Cell: a = 5.947 Å, b = 10.494 Å, c = 6.557 Å, β = 99.16 °
Ca ×4 at 0.2335 0.0823 0.4368
Ca ×4 at 0.3071 0.6898 0.3355
Si ×4 at 0.1636 0.3658 0.3794
O ×4 at 0.1050 0.4932 0.2468
O ×4 at 0.9582 0.2758 0.4194
O ×4 at 0.3486 0.2823 0.2657
O ×4 at 0.3236 0.4087 0.6023
F ×4 at 0.3778 0.8861 0.4972
Volume 101.0 Å³ per formula unit, formation energy -3.184 eV/atom

### Ba10MgAs6Cl2O24
Space group P1 (No. 1), 43 atoms in the conventional cell
Cell: a = 7.736 Å, b = 10.415 Å, c = 10.677 Å, α = 62.85 °, β = 87.07 °, γ = 89.89 °
Ba ×1 at 0.4919 0.3022 0.3516
Ba ×1 at 0.5292 0.6397 0.7861
Ba ×1 at 0.2595 0.2444 0.0067
Ba ×1 at 0.0059 0.6650 0.6941
Ba ×1 at 0.2304 0.7484 0.2163
Ba ×1 at 0.2667 0.9828 0.7426
Ba ×1 at 0.7481 0.9966 0.2693
Ba ×1 at 0.7564 0.7449 0.0396
Ba ×1 at 0.9925 0.3358 0.3444
Ba ×1 at 0.7466 0.2567 0.7436
Mg ×1 at 0.3580 0.7356 0.5134
As ×1 at 0.2205 0.5650 0.0276
As ×1 at 0.7159 0.6225 0.4160
As ×1 at 0.7646 0.9588 0.6488
As ×1 at 0.2557 0.3932 0.5840
As ×1 at 0.7742 0.3818 0.9991
As ×1 at 0.2149 0.0352 0.3569
Cl ×1 at 0.0144 0.0009 0.9928
Cl ×1 at 0.5134 0.0012 0.0157
O ×1 at 0.8720 0.7401 0.3105
O ×1 at 0.2775 0.5267 0.6333
O ×1 at 0.4169 0.2743 0.6436
O ×1 at 0.7456 0.5498 0.5901
O ×1 at 0.5932 0.3527 0.9309
O ×1 at 0.7013 0.4961 0.3600
O ×1 at 0.7549 0.2961 0.1760
O ×1 at 0.7963 0.5618 0.9412
O ×1 at 0.2619 0.4709 0.4059
O ×1 at 0.0587 0.1194 0.2460
O ×1 at 0.9418 0.3365 0.9225
O ×1 at 0.2658 0.3905 0.1537
O ×1 at 0.7464 0.8643 0.5559
O ×1 at 0.0559 0.6097 0.1185
O ×1 at 0.3988 0.6676 0.0323
O ×1 at 0.7592 0.1383 0.5425
O ×1 at 0.0657 0.3031 0.6408
O ×1 at 0.4132 0.0793 0.2733
O ×1 at 0.3017 0.7871 0.6605
O ×1 at 0.9424 0.8993 0.7427
O ×1 at 0.1755 0.8578 0.4045
O ×1 at 0.6018 0.9076 0.7741
O ×1 at 0.5342 0.7255 0.3820
O ×1 at 0.2105 0.1033 0.4731
Volume 764.3 Å³ per formula unit, formation energy -2.611 eV/atom